# Relaxed crystal structures (computed, from a machine-learned potential, ±0.7 kcal/mol per atom)

Li4Mn3SbO8
Space group Pc (No. 7), 32 atoms in the conventional cell
Cell: a = 6.038 Å, b = 6.184 Å, c = 10.231 Å, β = 124.50 °
Li ×2 at 0.4975 0.2021 0.9964; neighbours 4 O at 2.09–2.29 Å
Li ×2 at 0.0265 0.9682 0.7528; neighbours 5 O at 2.05–2.14 Å
Li ×2 at 0.9894 0.5045 0.2474; neighbours 6 O at 2.12–2.25 Å
Li ×2 at 0.5003 0.7290 0.0024; neighbours 6 O at 2.04–2.28 Å
Mn ×2 at 0.9994 0.2553 0.9965; neighbours 6 O at 2.11–2.22 Å
Mn ×2 at 0.4957 0.4959 0.2504; neighbours 6 O at 1.88–2.25 Å
Mn ×2 at 0.5054 0.9972 0.2489; neighbours 6 O at 2.15–2.21 Å
Sb ×2 at 0.9991 0.7572 0.0019; neighbours 6 O at 1.99 Å
O ×2 at 0.7133 0.7141 0.2500; neighbours 3 Mn at 1.88–2.15 Å, 2 Li at 2.09–2.12 Å
O ×2 at 0.2763 0.2723 0.2484; neighbours 3 Mn at 1.91–2.19 Å, 3 Li at 2.14–2.25 Å
O ×2 at 0.2291 0.0172 0.4947; neighbours 1 Sb at 2.00 Å, 3 Li at 2.05–2.24 Å, 2 Mn at 2.15–2.19 Å
O ×2 at 0.2398 0.5260 0.0116; neighbours 1 Sb at 2.00 Å, 2 Mn at 2.03–2.16 Å, 2 Li at 2.06–2.23 Å
O ×2 at 0.7755 0.2438 0.2654; neighbours 1 Sb at 1.99 Å, 3 Li at 2.06–2.29 Å, 2 Mn at 2.17–2.24 Å
O ×2 at 0.7727 0.9878 0.0057; neighbours 1 Sb at 1.99 Å, 3 Li at 2.09–2.28 Å, 2 Mn at 2.17 Å
O ×2 at 0.7554 0.4719 0.4900; neighbours 1 Sb at 2.00 Å, 2 Mn at 2.03–2.22 Å, 2 Li at 2.04–2.18 Å
O ×2 at 0.2252 0.7568 0.2376; neighbours 1 Sb at 1.99 Å, 3 Li at 2.14–2.20 Å, 2 Mn at 2.21–2.25 Å
Volume 157.4 Å³ per formula unit, formation energy -769 kcal/mol

Li4Mn3Sn3Sb2O16
Space group Cm (No. 8), 56 atoms in the conventional cell
Cell: a = 10.750 Å, b = 6.116 Å, c = 9.694 Å, β = 91.31 °
Li ×2 at 0.8440 0.5000 0.1009; neighbours 4 O at 1.91–2.08 Å
Li ×2 at 0.5749 0.5000 0.0395; neighbours 3 O at 1.80–2.04 Å
Li ×2 at 0.5012 0.5000 0.5073; neighbours 4 O at 1.82–2.09 Å
Li ×2 at 0.6777 0.0000 0.5899; neighbours 4 O at 1.88–2.28 Å
Mn ×2 at 0.6654 0.5000 0.7776; neighbours 6 O at 2.06–2.20 Å
Mn ×4 at 0.5787 0.7591 0.2934; neighbours 6 O at 2.06–2.33 Å
Sn ×4 at 0.9104 0.2527 0.7926; neighbours 6 O at 2.00–2.13 Å
Sn ×2 at 0.8260 0.0000 0.2808; neighbours 6 O at 1.95–2.17 Å
Sb ×2 at 0.8260 0.5000 0.5094; neighbours 6 O at 1.92–2.14 Å
Sb ×2 at 0.6566 0.0000 0.0149; neighbours 6 O at 1.94–2.10 Å
O ×4 at 0.9068 0.2575 0.4090; neighbours 1 Sb at 1.99 Å, 1 Li at 2.09 Å, 1 Sn at 2.17 Å, 1 Mn at 2.18 Å
O ×2 at 0.9763 0.5000 0.6577; neighbours 2 Sn at 2.13 Å, 1 Sb at 2.14 Å, 1 Li at 2.28 Å
O ×2 at 0.8358 0.5000 0.9000; neighbours 1 Li at 1.95 Å, 2 Sn at 2.01 Å, 1 Mn at 2.16 Å
O ×2 at 0.9871 0.0000 0.6940; neighbours 1 Li at 1.82 Å, 2 Sn at 2.00 Å, 1 Mn at 2.06 Å
O ×2 at 0.9892 0.0000 0.1963; neighbours 1 Li at 1.80 Å, 1 Sn at 1.95 Å, 2 Mn at 2.07 Å
O ×4 at 0.7658 0.2772 0.6505; neighbours 1 Li at 2.02 Å, 1 Sb at 2.05 Å, 1 Sn at 2.06 Å, 1 Mn at 2.14 Å
O ×2 at 0.8160 0.0000 0.8935; neighbours 1 Sb at 2.10 Å, 2 Sn at 2.10 Å
O ×2 at 0.6654 0.5000 0.4183; neighbours 1 Sb at 1.92 Å, 1 Li at 1.98 Å, 2 Mn at 2.19 Å
O ×4 at 0.7401 0.7793 0.1380; neighbours 1 Sb at 2.00 Å, 1 Li at 2.08 Å, 1 Sn at 2.13 Å, 1 Mn at 2.33 Å
O ×2 at 0.6779 0.0000 0.3961; neighbours 1 Li at 1.88 Å, 1 Sn at 1.97 Å, 2 Mn at 2.06 Å
O ×4 at 0.5789 0.7549 0.9040; neighbours 1 Sb at 2.01 Å, 1 Li at 2.04 Å, 1 Sn at 2.09 Å, 1 Mn at 2.20 Å
O ×2 at 0.5191 0.0000 0.1407; neighbours 1 Li at 1.91 Å, 1 Sb at 1.94 Å, 2 Mn at 2.17 Å
Volume 318.6 Å³ per formula unit, formation energy -1291 kcal/mol

Li4Mn3Sn2Sb3O16
Space group Cm (No. 8), 56 atoms in the conventional cell
Cell: a = 10.903 Å, b = 6.150 Å, c = 9.783 Å, β = 91.61 °
Li ×2 at 0.8436 0.5000 0.1095; neighbours 4 O at 1.92–2.10 Å
Li ×2 at 0.5104 0.5000 0.0193; neighbours 4 O at 1.77–2.18 Å
Li ×2 at 0.5023 0.5000 0.5002; neighbours 4 O at 1.82–2.03 Å
Li ×2 at 0.6866 0.0000 0.5911; neighbours 4 O at 1.90–2.36 Å
Mn ×2 at 0.6697 0.5000 0.7843; neighbours 6 O at 2.14–2.19 Å
Mn ×4 at 0.5789 0.7564 0.2906; neighbours 6 O at 2.10–2.31 Å
Sn ×2 at 0.8211 0.5000 0.4990; neighbours 6 O at 1.95–2.34 Å
Sn ×2 at 0.6546 0.0000 0.0202; neighbours 6 O at 1.99–2.41 Å
Sb ×4 at 0.9167 0.2531 0.7854; neighbours 6 O at 1.98–2.07 Å
Sb ×2 at 0.8256 0.0000 0.2843; neighbours 6 O at 1.92–2.07 Å
O ×4 at 0.9049 0.2408 0.4053; neighbours 1 Li at 2.03 Å, 1 Sn at 2.06 Å, 1 Sb at 2.07 Å, 1 Mn at 2.23 Å
O ×2 at 0.9816 0.5000 0.6636; neighbours 2 Sb at 2.07 Å, 1 Sn at 2.34 Å, 1 Li at 2.36 Å
O ×2 at 0.8457 0.5000 0.8945; neighbours 2 Sb at 2.02 Å, 1 Li at 2.10 Å, 1 Mn at 2.17 Å
O ×2 at 0.9920 0.0000 0.6857; neighbours 1 Li at 1.82 Å, 2 Sb at 2.02 Å, 1 Mn at 2.14 Å
O ×2 at 0.9812 0.0000 0.1965; neighbours 1 Li at 1.77 Å, 1 Sb at 1.92 Å, 2 Mn at 2.10 Å
O ×4 at 0.7720 0.2735 0.6584; neighbours 1 Sb at 1.98 Å, 1 Li at 2.02 Å, 1 Sn at 2.17 Å, 1 Mn at 2.19 Å
O ×2 at 0.8412 0.0000 0.8942; neighbours 2 Sb at 2.07 Å, 1 Li at 2.18 Å, 1 Sn at 2.41 Å
O ×2 at 0.6558 0.5000 0.4165; neighbours 1 Li at 1.88 Å, 1 Sn at 1.95 Å, 2 Mn at 2.16 Å
O ×4 at 0.7479 0.7830 0.1537; neighbours 1 Sb at 2.02 Å, 1 Li at 2.08 Å, 1 Sn at 2.11 Å, 1 Mn at 2.31 Å
O ×2 at 0.6824 0.0000 0.3971; neighbours 1 Li at 1.90 Å, 1 Sb at 1.94 Å, 2 Mn at 2.13 Å
O ×4 at 0.5748 0.7480 0.9001; neighbours 1 Sb at 2.03 Å, 1 Li at 2.06 Å, 1 Sn at 2.12 Å, 1 Mn at 2.18 Å
O ×2 at 0.5170 0.0000 0.1493; neighbours 1 Li at 1.92 Å, 1 Sn at 1.99 Å, 2 Mn at 2.13 Å
Volume 327.8 Å³ per formula unit, formation energy -1234 kcal/mol